Relaxed crystal structures (calculated, from a machine-learned potential, ±5 kJ/mol per atom)

Hf2PdSb3
Space group P-4m2 (No. 115), 6 atoms in the conventional cell
Cell: a = 3.897 Å, c = 8.482 Å
Hf ×2 at 0.0000 0.5000 0.2379; neighbours 7 Sb at 2.93–3.04 Å, 2 Pd at 2.96 Å, 4 Hf at 3.90 Å
Sb ×2 at 0.0000 0.5000 0.8798; neighbours 5 Hf at 2.93–3.04 Å
Sb ×1 at 0.5000 0.5000 0.5000; neighbours 4 Pd at 2.76 Å, 4 Hf at 2.96 Å
Pd ×1 at 0.0000 0.0000 0.5000; neighbours 4 Sb at 2.76 Å, 4 Hf at 2.96 Å
Volume 128.8 Å³ per formula unit, formation energy -368 kJ/mol
Same arrangement of atoms: Hf2SiAs3, Zr2PdSb3

---

ScHfPd2
Space group Fm-3m (No. 225), 16 atoms in the conventional cell
Cell: a = 6.568 Å
Hf ×4 at 0.5000 0.5000 0.0000; neighbours 8 Pd at 2.84 Å, 6 Sc at 3.28 Å
Sc ×4 at 0.5000 0.0000 0.0000; neighbours 8 Pd at 2.84 Å, 6 Hf at 3.28 Å
Pd ×8 at 0.2500 0.2500 0.7500; neighbours 4 Sc at 2.84 Å, 4 Hf at 2.84 Å, 6 Pd at 3.28 Å
Volume 70.8 Å³ per formula unit, formation energy -300 kJ/mol
Same arrangement of atoms: PuPd2Bi, ZrRh2Sn, Ta2WRh, Ti2ReGa

---

HfPdSi
Space group Pnma (No. 62), 12 atoms in the conventional cell
Cell: a = 6.540 Å, b = 3.854 Å, c = 7.522 Å
Hf ×4 at 0.0273 0.7500 0.6795; neighbours 5 Si at 2.72–2.80 Å, 6 Pd at 2.96–3.10 Å, 6 Hf at 3.34–3.85 Å
Si ×4 at 0.7594 0.7500 0.1239; neighbours 4 Pd at 2.46–2.55 Å, 5 Hf at 2.72–2.80 Å
Pd ×4 at 0.3572 0.2500 0.5616; neighbours 4 Si at 2.46–2.55 Å, 2 Pd at 2.84 Å, 6 Hf at 2.96–3.10 Å
Volume 47.4 Å³ per formula unit, formation energy -295 kJ/mol

---

HfPd2Sn
Space group Fm-3m (No. 225), 16 atoms in the conventional cell
Cell: a = 6.498 Å
Hf ×4 at 0.5000 0.0000 0.0000; neighbours 8 Pd at 2.81 Å, 6 Sn at 3.25 Å
Sn ×4 at 0.5000 0.0000 0.5000; neighbours 8 Pd at 2.81 Å, 6 Hf at 3.25 Å
Pd ×8 at 0.7500 0.7500 0.2500; neighbours 4 Sn at 2.81 Å, 4 Hf at 2.81 Å, 6 Pd at 3.25 Å
Volume 68.6 Å³ per formula unit, formation energy -323 kJ/mol
Same arrangement of atoms: MnTcAl2, VMn2In, HoTmPd2, WTc2Si

---

Relaxed crystal structures (±0.05 eV per atom)

Hf2TcPd
Space group Fm-3m (No. 225), 16 atoms in the conventional cell
Cell: a = 6.520 Å
Hf ×8 at 0.2500 0.7500 0.2500
Tc ×4 at 0.5000 0.0000 0.0000
Pd ×4 at 0.0000 0.5000 0.5000
Volume 69.3 Å³ per formula unit, formation energy -2.56 eV per formula unit
Same arrangement of atoms: TiV2Re, Nb2ReRu, Gd2RhAg, Ti2CrIr

---

YHfPd2
Space group Amm2 (No. 38), 8 atoms in the conventional cell
Cell: a = 4.483 Å, b = 3.461 Å, c = 10.196 Å
Y ×2 at 0.5000 0.0000 0.0168
Hf ×2 at 0.0000 0.0000 0.7386
Pd ×2 at 0.5000 0.5000 0.7854
Pd ×2 at 0.0000 0.5000 0.9597
Volume 79.1 Å³ per formula unit, formation energy -3.09 eV per formula unit

---

Pm3Hf
Space group I4/mmm (No. 139), 8 atoms in the conventional cell
Cell: a = 4.888 Å, c = 9.710 Å
Pm ×4 at 0.0000 0.5000 0.2500
Pm ×2 at 0.0000 0.0000 0.5000
Hf ×2 at 0.0000 0.0000 0.0000
Volume 116.0 Å³ per formula unit, formation energy 0.62 eV per formula unit
Same arrangement of atoms: Pm3Zn, La3Ta, Pa3Tl

---

Pm3Hf
Space group Pm-3m (No. 221), 4 atoms in the conventional cell
Cell: a = 4.878 Å
Pm ×3 at 0.5000 0.0000 0.5000
Hf ×1 at 0.0000 0.0000 0.0000
Volume 116.1 Å³ per formula unit, formation energy 0.62 eV per formula unit
Same arrangement of atoms: Sm3Pd, U3Si, Nb3Ge, MgLa3

---

Pr3Hf
Space group I4/mmm (No. 139), 8 atoms in the conventional cell
Cell: a = 4.932 Å, c = 9.784 Å
Pr ×4 at 0.5000 0.0000 0.7500
Pr ×2 at 0.0000 0.0000 0.5000
Hf ×2 at 0.0000 0.0000 0.0000
Volume 119.0 Å³ per formula unit, formation energy 0.68 eV per formula unit
Same arrangement of atoms: Pu3Sc, Nd3Zn, Sm3Hg, Ce3Er

---

Pr3Hf
Space group Pm-3m (No. 221), 4 atoms in the conventional cell
Cell: a = 4.924 Å
Pr ×3 at 0.0000 0.5000 0.0000
Hf ×1 at 0.5000 0.5000 0.5000
Volume 119.4 Å³ per formula unit, formation energy 0.68 eV per formula unit
Same arrangement of atoms: La3Cd, Pm3Pb, Lu3Si, Ac3Cr